Relaxed crystal structure (calculated, ±3 kJ/mol per atom)

### Na3Mg4ScSi8O22F2
Space group P1 (No. 1), 40 atoms in the conventional cell
Cell: a = 5.274 Å, b = 9.770 Å, c = 10.214 Å, α = 61.50 °, β = 83.58 °, γ = 76.44 °
Na ×1 at 0.4999 0.2798 0.4425; neighbours 8 O at 2.35–2.89 Å
Na ×1 at 0.5027 0.7286 0.5422; neighbours 8 O at 2.33–3.01 Å
Na ×1 at 0.0436 0.4687 0.0249; neighbours 7 O at 2.38–3.04 Å
Mg ×1 at 0.0009 0.9973 0.0046; neighbours 2 F at 2.00 Å, 4 O at 2.02–2.09 Å
Mg ×1 at 0.5008 0.0859 0.8274; neighbours 2 F at 2.01 Å, 4 O at 2.03–2.08 Å
Mg ×1 at 0.5018 0.9090 0.1802; neighbours 4 O at 2.00–2.06 Å, 2 F at 2.07 Å
Mg ×1 at 0.0022 0.8181 0.3622; neighbours 6 O at 1.98–2.24 Å
Sc ×1 at 0.0011 0.1802 0.6388; neighbours 6 O at 1.99–2.22 Å
Si ×1 at 0.7977 0.5445 0.3373; neighbours 4 O at 1.59–1.66 Å
Si ×1 at 0.7925 0.8808 0.6575; neighbours 4 O at 1.57–1.66 Å
Si ×1 at 0.7094 0.1964 0.1698; neighbours 4 O at 1.60–1.64 Å
Si ×1 at 0.7117 0.3689 0.8316; neighbours 4 O at 1.61–1.63 Å
Si ×1 at 0.2927 0.6330 0.1690; neighbours 4 O at 1.60–1.64 Å
Si ×1 at 0.2889 0.7995 0.8305; neighbours 4 O at 1.61–1.63 Å
Si ×1 at 0.2048 0.1159 0.3384; neighbours 4 O at 1.59–1.67 Å
Si ×1 at 0.2080 0.4609 0.6587; neighbours 4 O at 1.57–1.67 Å
O ×1 at 0.9209 0.2220 0.2559; neighbours 2 Si at 1.63–1.66 Å, 2 Na at 2.60–2.89 Å
O ×1 at 0.8005 0.3910 0.4958; neighbours 1 Si at 1.60 Å, 1 Sc at 1.99 Å, 1 Na at 2.36 Å
O ×1 at 0.9247 0.4767 0.7438; neighbours 2 Si at 1.61–1.66 Å, 2 Na at 2.97 Å
O ×1 at 0.7947 0.8935 0.4982; neighbours 1 Si at 1.57 Å, 1 Mg at 1.98 Å, 1 Na at 2.34 Å
O ×1 at 0.7242 0.0465 0.6682; neighbours 1 Si at 1.63 Å, 1 Mg at 2.03 Å, 1 Sc at 2.09 Å, 1 Na at 2.50 Å
O ×1 at 0.7832 0.0294 0.1679; neighbours 1 Si at 1.60 Å, 3 Mg at 2.02–2.24 Å
O ×1 at 0.7156 0.3434 0.0012; neighbours 2 Si at 1.63 Å, 1 Na at 2.43 Å
O ×1 at 0.5799 0.5349 0.2378; neighbours 2 Si at 1.62–1.66 Å, 1 Na at 2.47 Å
O ×1 at 0.7861 0.1987 0.8312; neighbours 1 Si at 1.62 Å, 2 Mg at 2.08 Å, 1 Sc at 2.22 Å
O ×1 at 0.7314 0.7150 0.3312; neighbours 1 Si at 1.59 Å, 2 Mg at 2.00–2.06 Å, 1 Na at 2.39 Å
O ×1 at 0.5738 0.7747 0.7597; neighbours 2 Si at 1.61–1.66 Å, 1 Na at 2.55 Å
O ×1 at 0.4174 0.2283 0.2337; neighbours 2 Si at 1.62–1.67 Å, 2 Na at 2.52–2.82 Å
O ×1 at 0.2922 0.6546 1.0000; neighbours 2 Si at 1.63 Å, 1 Na at 2.38 Å
O ×1 at 0.2776 0.2848 0.6691; neighbours 1 Si at 1.63 Å, 1 Mg at 2.03 Å, 1 Sc at 2.09 Å, 1 Na at 2.49 Å
O ×1 at 0.2189 0.8019 0.1675; neighbours 1 Si at 1.60 Å, 3 Mg at 2.03–2.23 Å
O ×1 at 0.4219 0.4621 0.7663; neighbours 2 Si at 1.61–1.67 Å, 1 Na at 2.61 Å
O ×1 at 0.2151 0.9696 0.8314; neighbours 1 Si at 1.62 Å, 2 Mg at 2.08 Å, 1 Sc at 2.22 Å
O ×1 at 0.2732 0.9521 0.3316; neighbours 1 Si at 1.59 Å, 2 Mg at 2.00–2.06 Å, 1 Na at 2.39 Å
O ×1 at 0.2057 0.1126 0.4959; neighbours 1 Si at 1.59 Å, 1 Sc at 1.99 Å, 1 Na at 2.35 Å
O ×1 at 0.0803 0.5215 0.2534; neighbours 2 Si at 1.63–1.66 Å, 2 Na at 2.66–2.89 Å
O ×1 at 0.2104 0.6076 0.5004; neighbours 1 Si at 1.57 Å, 1 Mg at 1.99 Å, 1 Na at 2.33 Å
O ×1 at 0.0733 0.7788 0.7447; neighbours 2 Si at 1.61–1.65 Å, 2 Na at 3.01–3.04 Å
F ×1 at 0.7101 0.8998 0.9996; neighbours 3 Mg at 2.00–2.07 Å
F ×1 at 0.2903 0.1011 1.0000; neighbours 3 Mg at 2.01–2.08 Å
Volume 449.6 Å³ per formula unit, formation energy -12501 kJ/mol